Relaxed crystal structures (calculated, ±1.2 kcal/mol per atom)

### PtGa
Space group P2_13 (No. 198), 8 atoms in the conventional cell
Cell: a = 4.889 Å
Ga ×4; neighbours 7 Pt at 2.58–2.67 Å, 6 Ga at 3.03 Å
Pt ×4; neighbours 7 Ga at 2.58–2.67 Å, 6 Pt at 3.01 Å
Volume 29.2 Å³ per formula unit, formation energy −33 kcal/mol

### BaHfS3
Space group Pm-3m (No. 221), 5 atoms in the conventional cell
Cell: a = 4.963 Å
Ba ×1; neighbours 12 S at 3.51 Å
Hf ×1; neighbours 6 S at 2.48 Å
S ×3; neighbours 2 Hf at 2.48 Å, 4 Ba at 3.51 Å
Volume 122.3 Å³ per formula unit, formation energy −242 kcal/mol

### Cu2Cr3NbS8
Space group Pmc2_1 (No. 26), 28 atoms in the conventional cell
Cell: a = 3.419 Å, b = 12.074 Å, c = 11.402 Å
Nb ×2; neighbours 6 S at 2.35–2.82 Å
Cr ×2; neighbours 6 S at 2.40–2.44 Å
Cr ×2; neighbours 6 S at 2.40–2.48 Å
Cr ×2; neighbours 6 S at 2.40–2.59 Å
Cu ×2; neighbours 4 S at 2.35 Å
Cu ×2; neighbours 5 S at 2.29–2.49 Å
S ×2; neighbours 2 Nb at 2.41 Å, 2 Cu at 2.49 Å
S ×2; neighbours 3 Cu at 2.29–2.35 Å, 2 Cr at 2.40 Å
S ×2; neighbours 3 Cr at 2.40–2.44 Å, 1 Nb at 2.82 Å
S ×2; neighbours 4 Cr at 2.41–2.59 Å
S ×2; neighbours 2 Cu at 2.35 Å, 3 Cr at 2.40–2.42 Å
S ×2; neighbours 2 Nb at 2.44 Å, 1 Cr at 2.48 Å
S ×2; neighbours 3 Cr at 2.40–2.42 Å, 2 Cu at 2.47 Å
S ×2; neighbours 1 Nb at 2.35 Å, 2 Cr at 2.41 Å
Volume 235.4 Å³ per formula unit, formation energy −227 kcal/mol